## Relaxed crystal structures (calculated, from a machine-learned potential, ±0.03 eV/atom)

Li2FeSi2O6
Space group C2/c (No. 15), 44 atoms in the conventional cell
Cell: a = 5.775 Å, b = 9.680 Å, c = 9.098 Å, β = 90.67 °
Li ×8 at 0.9464 0.3456 0.1173; neighbours 3 O at 1.91–1.99 Å
Fe ×4 at 0.0000 0.7511 0.2500; neighbours 4 O at 1.99–2.03 Å
Si ×8 at 0.6679 0.5344 0.3649; neighbours 4 O at 1.60–1.65 Å
O ×8 at 0.7534 0.3924 0.2898; neighbours 1 Si at 1.61 Å, 2 Li at 1.97–1.99 Å, 1 Fe at 2.03 Å
O ×8 at 0.8764 0.6349 0.4122; neighbours 1 Si at 1.60 Å, 1 Li at 1.91 Å, 1 Fe at 1.99 Å
O ×4 at 0.0000 0.1227 0.2500; neighbours 2 Si at 1.65 Å
O ×4 at 0.0000 0.0000 0.5000; neighbours 2 Si at 1.61 Å
Volume 127.1 Å³ per formula unit, formation energy -2.643 eV/atom

---

LiFeSi2O6
Space group P-1 (No. 2), 30 atoms in the conventional cell
Cell: a = 6.971 Å, b = 7.266 Å, c = 7.290 Å, α = 80.80 °, β = 78.36 °, γ = 61.92 °
Li ×2 at 0.3762 0.2380 0.2406; neighbours 4 O at 1.95–2.04 Å
Li ×1 at 0.5000 0.5000 0.5000; neighbours 4 O at 2.01–2.26 Å
Fe ×2 at 0.9481 0.2595 0.2103; neighbours 6 O at 1.86–2.21 Å
Fe ×1 at 0.0000 0.5000 0.5000; neighbours 6 O at 1.99–2.02 Å
Si ×2 at 0.2470 0.7068 0.1753; neighbours 4 O at 1.59–1.66 Å
Si ×2 at 0.6819 0.7549 0.1603; neighbours 4 O at 1.59–1.66 Å
Si ×2 at 0.1997 0.0218 0.6119; neighbours 4 O at 1.59–1.66 Å
O ×2 at 0.2210 0.2205 0.0546; neighbours 1 Si at 1.59 Å, 1 Fe at 1.93 Å, 1 Li at 1.95 Å
O ×2 at 0.7647 0.3311 0.0304; neighbours 1 Si at 1.59 Å, 1 Fe at 1.86 Å
O ×2 at 0.4525 0.7501 0.1767; neighbours 2 Si at 1.60 Å
O ×2 at 0.0290 0.9283 0.2383; neighbours 2 Si at 1.66 Å, 1 Fe at 2.18 Å
O ×2 at 0.2527 0.5198 0.3299; neighbours 1 Si at 1.61 Å, 2 Li at 1.97–2.26 Å, 1 Fe at 1.99 Å
O ×2 at 0.1432 0.1978 0.4375; neighbours 1 Si at 1.62 Å, 2 Fe at 2.02–2.21 Å, 1 Li at 2.04 Å
O ×2 at 0.8456 0.5492 0.2784; neighbours 1 Si at 1.63 Å, 2 Fe at 1.99–2.01 Å
O ×2 at 0.7215 0.2168 0.4150; neighbours 1 Si at 1.59 Å, 1 Li at 2.01 Å, 1 Fe at 2.05 Å
O ×2 at 0.6311 0.9553 0.2759; neighbours 2 Si at 1.64 Å, 1 Li at 2.01 Å
Volume 106.0 Å³ per formula unit, formation energy -2.688 eV/atom

---

Li3FeSi6O15
Space group P6/mcc (No. 192), 100 atoms in the conventional cell
Cell: a = 9.878 Å, c = 14.439 Å
Li ×6 at 0.5000 0.5000 0.7500; neighbours 4 O at 1.92 Å
Li ×4 at 0.6667 0.3333 0.5000; neighbours 3 O at 2.08 Å
Li ×2 at 0.0000 0.0000 0.7500
Fe ×4 at 0.6667 0.3333 0.7500; neighbours 6 O at 1.98 Å
Si ×24 at 0.7581 0.6349 0.1065; neighbours 4 O at 1.57–1.65 Å
O ×24 at 0.7753 0.7208 0.6208; neighbours 2 Si at 1.62 Å
O ×12 at 0.7207 0.5658 0.0000; neighbours 2 Si at 1.65 Å, 1 Li at 2.08 Å
O ×24 at 0.6563 0.4945 0.8269; neighbours 1 Si at 1.57 Å, 1 Li at 1.92 Å, 1 Fe at 1.98 Å
Volume 305.0 Å³ per formula unit, formation energy -2.875 eV/atom

---

LiFeSi3O8
Space group P2_1/c (No. 14), 52 atoms in the conventional cell
Cell: a = 7.334 Å, b = 12.743 Å, c = 8.080 Å, β = 119.70 °
Li ×4 at 0.1585 0.0778 0.8104; neighbours 4 O at 1.97–2.05 Å
Fe ×4 at 0.1662 0.1630 0.5018; neighbours 4 O at 1.83–1.89 Å
Si ×4 at 0.2700 0.8265 0.4880; neighbours 4 O at 1.60–1.62 Å
Si ×4 at 0.7072 0.8893 0.8219; neighbours 4 O at 1.60–1.65 Å
Si ×4 at 0.6256 0.1142 0.8409; neighbours 4 O at 1.61–1.63 Å
O ×4 at 0.1783 0.3972 0.8019; neighbours 1 Si at 1.60 Å, 1 Fe at 1.83 Å
O ×4 at 0.3089 0.6378 0.8179; neighbours 2 Si at 1.60 Å
O ×4 at 0.2678 0.6992 0.4897; neighbours 2 Si at 1.61 Å
O ×4 at 0.1881 0.3088 0.5008; neighbours 1 Si at 1.61 Å, 1 Fe at 1.86 Å, 1 Li at 2.04 Å
O ×4 at 0.9486 0.1251 0.5483; neighbours 1 Si at 1.60 Å, 1 Fe at 1.87 Å, 1 Li at 2.00 Å
O ×4 at 0.4593 0.8660 0.6895; neighbours 2 Si at 1.61 Å
O ×4 at 0.3742 0.1135 0.7428; neighbours 1 Si at 1.61 Å, 1 Fe at 1.89 Å, 1 Li at 1.97 Å
O ×4 at 0.2752 0.5002 0.5655; neighbours 2 Si at 1.63–1.65 Å, 1 Li at 2.05 Å
Volume 164.0 Å³ per formula unit, formation energy -2.781 eV/atom

---

LiFeSiO4
Space group R3c (No. 161), 126 atoms in the conventional cell
Cell: a = 12.531 Å, c = 15.046 Å
Li ×18 at 0.4755 0.5161 0.7392; neighbours 3 O at 1.92–1.94 Å
Fe ×18 at 0.9125 0.3348 0.5846; neighbours 4 O at 1.81–1.89 Å
Si ×18 at 0.3352 0.4120 0.9175; neighbours 4 O at 1.61–1.64 Å
O ×18 at 0.6754 0.6129 0.9770; neighbours 1 Si at 1.63 Å, 1 Fe at 1.89 Å, 1 Li at 1.92 Å
O ×18 at 0.3821 0.3241 0.9634; neighbours 1 Si at 1.64 Å, 1 Fe at 1.88 Å, 1 Li at 1.93 Å
O ×18 at 0.7533 0.5313 0.1081; neighbours 1 Si at 1.61 Å, 1 Fe at 1.81 Å
O ×18 at 0.8360 0.6993 0.7887; neighbours 1 Si at 1.63 Å, 1 Fe at 1.88 Å, 1 Li at 1.94 Å
Volume 113.7 Å³ per formula unit, formation energy -2.414 eV/atom

---

LiFeSiO4
Space group Pc (No. 7), 28 atoms in the conventional cell
Cell: a = 8.059 Å, b = 5.276 Å, c = 8.210 Å, β = 106.45 °
Li ×2 at 0.0296 0.8453 0.9259; neighbours 4 O at 1.90–2.06 Å
Li ×2 at 0.4963 0.3377 0.7122; neighbours 4 O at 1.97–2.06 Å
Fe ×2 at 0.1364 0.3370 0.8008; neighbours 4 O at 1.83–1.91 Å
Fe ×2 at 0.6277 0.8332 0.6068; neighbours 4 O at 1.85–1.88 Å
Si ×2 at 0.7525 0.6629 0.9860; neighbours 4 O at 1.62 Å
Si ×2 at 0.2608 0.8343 0.6782; neighbours 4 O at 1.62 Å
O ×2 at 0.1124 0.1772 0.9951; neighbours 1 Si at 1.64 Å, 1 Fe at 1.86 Å, 1 Li at 1.90 Å
O ×2 at 0.6762 0.3777 0.9449; neighbours 1 Si at 1.62 Å, 1 Fe at 1.86 Å, 1 Li at 2.06 Å
O ×2 at 0.1918 0.6826 0.8195; neighbours 1 Si at 1.63 Å, 1 Fe at 1.87 Å, 1 Li at 1.96 Å
O ×2 at 0.2998 0.1308 0.7336; neighbours 1 Si at 1.63 Å, 1 Fe at 1.91 Å, 1 Li at 1.97 Å
O ×2 at 0.7874 0.7830 0.8160; neighbours 1 Si at 1.63 Å, 1 Fe at 1.85 Å, 1 Li at 1.93 Å
O ×2 at 0.4314 0.6949 0.6533; neighbours 1 Si at 1.62 Å, 1 Fe at 1.88 Å, 1 Li at 1.98 Å
O ×2 at 0.6143 0.1772 0.5569; neighbours 1 Si at 1.63 Å, 1 Fe at 1.86 Å, 1 Li at 1.98 Å
O ×2 at 0.9445 0.3115 0.6170; neighbours 1 Si at 1.62 Å, 1 Fe at 1.83 Å, 1 Li at 2.06 Å
Volume 83.7 Å³ per formula unit, formation energy -2.458 eV/atom

---

Li2Fe2Si2O7
Space group P-1 (No. 2), 13 atoms in the conventional cell
Cell: a = 5.286 Å, b = 5.329 Å, c = 7.080 Å, α = 69.55 °, β = 78.84 °, γ = 60.62 °
Li ×2 at 0.6757 0.9175 0.8499; neighbours 4 O at 1.89–2.10 Å
Fe ×2 at 0.6990 0.3955 0.1670; neighbours 4 O at 1.90–2.13 Å
Si ×2 at 0.0016 0.3109 0.7347; neighbours 4 O at 1.61–1.64 Å
O ×1 at 0.0000 0.5000 0.5000; neighbours 2 Si at 1.61 Å
O ×2 at 0.0071 0.9957 0.2433; neighbours 1 Si at 1.61 Å, 1 Li at 1.89 Å, 1 Fe at 1.90 Å
O ×2 at 0.2846 0.4746 0.1538; neighbours 1 Si at 1.64 Å, 1 Li at 2.00 Å, 2 Fe at 2.03–2.13 Å
O ×2 at 0.2917 0.2390 0.8355; neighbours 1 Si at 1.63 Å, 2 Li at 1.90–2.10 Å, 1 Fe at 1.97 Å
Volume 162.8 Å³ per formula unit, formation energy -2.460 eV/atom

---

Li2FeSiO4
Space group I-42m (No. 121), 16 atoms in the conventional cell
Cell: a = 4.398 Å, c = 8.397 Å
Li ×4 at 0.5000 0.0000 0.2500; neighbours 4 O at 1.95 Å
Fe ×2 at 0.0000 0.0000 0.0000; neighbours 4 O at 2.01 Å
Si ×2 at 0.0000 0.0000 0.5000; neighbours 4 O at 1.63 Å
O ×8 at 0.2851 0.2851 0.1120; neighbours 1 Si at 1.63 Å, 2 Li at 1.95 Å, 1 Fe at 2.01 Å
Volume 81.2 Å³ per formula unit, formation energy -2.504 eV/atom